## Bond lengths by coordination number (computed, from a machine-learned potential)

bond,neighbours,"average length, median (Å)","average length, middle 80% (Å)",crystals,example
Th–F,8,2.33,2.32–2.34,10,ThF4
U–F,8,2.28,2.14–2.31,14,CsU2F9
Np–F,8,2.27,2.25–2.28,4,Np3HF12

| bond | neighbours | average length, median (Å) | average length, middle 80% (Å) | crystals | example |
| --- | --- | --- | --- | --- | --- |
| Th–O | 8 | 2.41 | 2.39–2.45 | 99 | Th2ZrUO8 |
| Pa–O | 8 | 2.29 | 2.28–2.30 | 36 | TmPaO4 |
| U–O | 8 | 2.34 | 2.24–2.38 | 80 | U3O5 |
| Np–O | 8 | 2.34 | 2.34–2.39 | 10 | NpO2 |
| Pu–O | 8 | 2.35 | 2.33–2.40 | 10 | PuPaO4 |

- Th–S: neighbours 8, average length, median 2.90 Å, average length, middle 80% 2.85–2.92 Å, crystals 15, example CeThUS5
- U–S: neighbours 8, average length, median 2.85 Å, average length, middle 80% 2.80–2.93 Å, crystals 50, example BaUP2S8
- Np–S: neighbours 8, average length, median 2.92 Å, average length, middle 80% 2.83–3.07 Å, crystals 4, example Np3S5
- Pu–S: neighbours 8, average length, median 2.93 Å, average length, middle 80% 2.80–2.94 Å, crystals 6, example Pu2S3

bond,neighbours,"average length, median (Å)","average length, middle 80% (Å)",crystals,example
Cr–F,4,1.98,1.95–2.01,8,SrCrF4
Mn–F,4,1.99,1.81–2.09,7,Li10Mn3F16
Co–F,4,1.95,1.70–2.09,5,CoSn3F6
Ni–F,4,1.85,1.71–2.05,4,NiF4
Cu–F,4,1.90,1.88–1.93,67,MgCu6OF11
Zn–F,4,1.93,1.91–1.96,13,Ba2ZnCuBi2F14

bond  neighbours  average length, median (Å)  average length, middle 80% (Å)  crystals  example
Sc–F  6           2.01                        1.99–2.02                       69        Cs2LiScF6
Ti–F  6           1.95                        1.86–1.98                       143       Na2AuTiF6
V–F   6           1.93                        1.81–2.07                       333       Rb2NaVF6
Cr–F  6           1.90                        1.82–1.91                       176       Cr4OF11
Mn–F  6           2.09                        1.81–2.14                       375       Ba2YMn2F11
Fe–F  6           1.95                        1.92–2.07                       431       NaNp3FeF15
Co–F  6           2.00                        1.83–2.05                       191       Li2Co3OF6
Ni–F  6           1.99                        1.88–2.01                       184       Ni3OF5
Cu–F  6           2.01                        1.87–2.22                       151       Na2CuMoF6
Zn–F  6           2.02                        2.00–2.07                       113       ZnMoF6

| bond | neighbours | average length, median (Å) | average length, middle 80% (Å) | crystals | example |
| --- | --- | --- | --- | --- | --- |
| Cr(II)–F | 4 | 1.97 | 1.95–1.99 | 5 | SrCrF4 |
| Mn(II)–F | 4 | 1.99 | 1.98–2.01 | 4 | Li2MnF4 |
| Cu(II)–F | 4 | 1.90 | 1.89–1.92 | 18 | NaCu3F7 |